K2HgGaE6, E = F, Cl and I, space group Fm-3m (No. 225) (calculated, ±0.03 eV per atom)

{"compound": "K2HgGaF6", "a (Å)": "8.694", "volume per formula unit (Å³)": "164.3", "formation energy (eV per formula unit)": "-25.12"}
{"compound": "K2HgGaCl6", "a (Å)": "10.225", "volume per formula unit (Å³)": "267.3", "formation energy (eV per formula unit)": "-14.58"}
{"compound": "K2HgGaI6", "a (Å)": "11.564", "volume per formula unit (Å³)": "386.6", "formation energy (eV per formula unit)": "-8.33"}

---

K2HgYA6, A = Cl, Br and I, space group Fm-3m (No. 225) (±3 kJ/mol per atom)

| compound | a (Å) | formation energy (kJ/mol) |
| --- | --- | --- |
| K2HgYCl6 | 10.876 | −1832 |
| K2HgYBr6 | 11.377 | −1510 |
| K2HgYI6 | 12.150 | −1150 |

---

K2InAuE6, E = F, Cl and Br, space group Fm-3m (No. 225) (±0.03 eV/atom)

compound: K2InAuF6, K2InAuCl6, K2InAuBr6
a (Å): 8.915, 10.284, 10.804
volume per formula unit (Å³): 177.1, 271.9, 315.3
E–In distance (Å): 2.05, 2.49, 2.65
formation energy from the elements (eV/atom): -2.294, -1.396, -1.092